Relaxed crystal structures (calculated, machine-learned potential, ±1.2 kcal/mol per atom)

### CuTb11Se16
Space group P2_1 (No. 4), 56 atoms in the conventional cell
Cell: a = 8.635 Å, b = 17.258 Å, c = 8.672 Å, β = 90.46 °
Tb ×2 at 0.9956 0.3162 0.0041
Tb ×2 at 0.3699 0.3751 0.2510
Tb ×2 at 0.0038 0.4403 0.5173
Tb ×2 at 0.7506 0.5011 0.1317
Tb ×2 at 0.6267 0.3794 0.7529
Tb ×2 at 0.4928 0.5618 0.5109
Tb ×2 at 0.8859 0.6224 0.7565
Tb ×2 at 0.7475 0.7515 0.3773
Tb ×2 at 0.4944 0.6884 0.9971
Tb ×2 at 0.2466 0.7503 0.6218
Tb ×2 at 0.1217 0.6255 0.2390
Cu ×2 at 0.3821 0.4670 0.9559
Se ×2 at 0.6732 0.3415 0.0772
Se ×2 at 0.0742 0.2844 0.3241
Se ×2 at 0.0642 0.4631 0.1975
Se ×2 at 0.9314 0.2868 0.6805
Se ×2 at 0.9253 0.4629 0.8349
Se ×2 at 0.3164 0.3365 0.9283
Se ×2 at 0.6821 0.4115 0.4328
Se ×2 at 0.3264 0.4100 0.5670
Se ×2 at 0.1728 0.5929 0.5594
Se ×2 at 0.5718 0.5411 0.8268
Se ×2 at 0.5689 0.7151 0.6770
Se ×2 at 0.4280 0.5395 0.1899
Se ×2 at 0.4257 0.7175 0.3184
Se ×2 at 0.1745 0.6652 0.9227
Se ×2 at 0.8135 0.5908 0.4346
Se ×2 at 0.8194 0.6619 0.0746
Volume 646.1 Å³ per formula unit, formation energy −1321 kcal/mol

---

### CeRhSb
Space group C2/m (No. 12), 12 atoms in the conventional cell
Cell: a = 10.984 Å, b = 4.411 Å, c = 7.308 Å, β = 130.51 °
Ce ×4 at 0.5620 0.0000 0.3275
Sb ×4 at 0.8303 0.0000 0.9142
Rh ×4 at 0.6653 0.5000 0.7027
Volume 67.3 Å³ per formula unit, formation energy −68 kcal/mol

---

### PrTmTl2
Space group Fm-3m (No. 225), 16 atoms in the conventional cell
Cell: a = 7.577 Å
Pr ×4 at 0.5000 0.0000 0.0000
Tm ×4 at 0.5000 0.5000 0.0000
Tl ×8 at 0.2500 0.2500 0.7500
Volume 108.8 Å³ per formula unit, formation energy −48 kcal/mol
Same arrangement of atoms: MgPmHg2, TiPtZn2, PmNdHg2, MgGdHg2

---

### DyCuSi
Space group P-6m2 (No. 187), 3 atoms in the conventional cell
Cell: a = 4.110 Å, c = 3.750 Å
Dy ×1 at 0.6667 0.3333 0.0000
Cu ×1 at 0.0000 0.0000 0.5000
Si ×1 at 0.3333 0.6667 0.5000
Volume 54.8 Å³ per formula unit, formation energy −46 kcal/mol
Same arrangement of atoms: PrNiSb, CeNiSb, SmCuGe, HoCuSi

* * *

Relaxed crystal structure (±0.05 eV/atom)

Ti2Ni
Space group Fd-3m (No. 227), 96 atoms in the conventional cell, origin choice 2
Cell: a = 11.288 Å
Ti ×16 at 0.0000 0.7500 0.2500; neighbours 6 Ni at 2.49 Å, 12 Ti at 2.92–3.99 Å
Ti ×48 at 0.8750 0.8750 0.6883; neighbours 4 Ni at 2.57–2.90 Å, 10 Ti at 2.92–3.00 Å
Ni ×32 at 0.7846 0.9654 0.4654; neighbours 9 Ti at 2.49–2.90 Å, 3 Ni at 2.89 Å
Volume 44.9 Å³ per formula unit, formation energy -0.263 eV/atom